# Polymorphs of U3Se5 (calculated, machine-learned potential, ±1.2 kcal/mol)

A) I4cm, 198.9 Å³ per formula unit, relative energy 9.7 kcal/mol; a = 10.913 Å, c = 6.681 Å
   U (0.654, 0.154, 0.421): 8 Se at 2.86–3.11 Å
   U (0.500, 0.500, 0.299): 8 Se at 2.92–2.95 Å
   Se (0.582, 0.705, 0.544): 5 U at 2.92–3.11 Å
   Se (0.500, 0.000, 0.184): 4 U at 2.86–2.96 Å

B) Pnma, 198.0 Å³ per formula unit, relative energy 0.0 kcal/mol; a = 12.294 Å, b = 8.319 Å, c = 7.743 Å
   U (0.679, 0.499, 0.023): 8 Se at 2.95–3.15 Å
   U (0.507, 0.750, 0.577): 8 Se at 2.79–3.81 Å
   Se (0.401, 0.955, 0.334): 4 U at 2.79–2.97 Å
   Se (0.684, 0.750, 0.327): 5 U at 2.91–3.15 Å
   Se (0.501, 0.750, 0.961): 5 U at 2.98–3.06 Å
   Se (0.283, 0.750, 0.699): 6 U at 2.91–3.81 Å

---

# Reaction energies between solids at 0 K

2 USe3 + La2Se3 -> La2U2Se9
Formation energies (kcal/mol): USe3 -115; La2Se3 -266; La2U2Se9 -504.
ΔE = 1×(-504) − 2×(-115) − 1×(-266) = -8 ± 9 kcal/mol

2 SiO2 + In2O3 -> In2Si2O7
Formation energies (kcal/mol): SiO2 -220.3; In2O3 -222.0; In2Si2O7 -667.8.
ΔE = 1×(-667.8) − 2×(-220.3) − 1×(-222.0) ≈ -5 ± 4 kcal/mol

Gd2O3 + HfO2 -> Gd2HfO5
Formation energies (kcal/mol): Gd2O3 -440; HfO2 -268; Gd2HfO5 -702.
ΔE = 1×(-702) − 1×(-440) − 1×(-268) = 6 ± 3 kcal/mol